## Ternary oxides from CuO and oxides of group 14 (computed, machine-learned potential, ±0.08 eV)

element,reaction,energy per formula unit of product (eV)
C,CO2 + CuO -> CuCO3,0.11
Si,SiO2 + CuO -> CuSiO3,0.08
Ge,GeO2 + CuO -> CuGeO3,0.00


## Crystal structures (±0.7 kcal/mol per atom)

Li7Co3Mn2O12
Space group C2 (No. 5), 48 atoms in the conventional cell
Cell: a = 9.500 Å, b = 8.444 Å, c = 4.863 Å, β = 98.99 °
Li ×4 at 0.7677 0.5018 0.7497; neighbours 6 O at 1.93–2.22 Å
Li ×4 at 0.2356 0.6622 0.7314; neighbours 6 O at 1.99–2.27 Å
Li ×4 at 0.2464 0.3356 0.7455; neighbours 6 O at 2.00–2.15 Å
Li ×2 at 0.0000 0.5066 0.5000; neighbours 6 O at 1.99–2.07 Å
Mn ×2 at 0.0000 0.9960 0.0000; neighbours 6 O at 1.88–1.93 Å
Mn ×2 at 0.0000 0.1746 0.5000; neighbours 6 O at 1.83–1.98 Å
Co ×2 at 0.0000 0.6636 0.0000; neighbours 6 O at 1.89–1.96 Å
Co ×2 at 0.0000 0.3350 0.0000; neighbours 6 O at 1.88–1.97 Å
Co ×2 at 0.0000 0.8309 0.5000; neighbours 6 O at 1.88–1.96 Å
O ×4 at 0.3896 0.5016 0.6383; neighbours 2 Mn at 1.90–1.98 Å, 1 Co at 1.96 Å, 3 Li at 2.08–2.22 Å
O ×4 at 0.8862 0.6781 0.6391; neighbours 2 Co at 1.88–1.92 Å, 4 Li at 1.99–2.00 Å
O ×4 at 0.8862 0.3205 0.6362; neighbours 1 Mn at 1.83 Å, 1 Co at 1.93 Å, 4 Li at 2.03–2.08 Å
O ×4 at 0.8867 0.4981 0.1105; neighbours 2 Co at 1.88–1.89 Å, 4 Li at 1.93–2.06 Å
O ×4 at 0.8901 0.1626 0.1373; neighbours 2 Mn at 1.91–1.93 Å, 1 Co at 1.97 Å, 3 Li at 2.09–2.27 Å
O ×4 at 0.8906 0.8361 0.1339; neighbours 1 Mn at 1.88 Å, 2 Co at 1.92–1.96 Å, 3 Li at 2.07–2.19 Å
Volume 192.7 Å³ per formula unit, formation energy -1073 kcal/mol

---

BiN3O14
Space group P-1 (No. 2), 36 atoms in the conventional cell
Cell: a = 5.733 Å, b = 9.000 Å, c = 9.166 Å, α = 94.76 °, β = 94.15 °, γ = 93.33 °
Bi ×2 at 0.9755 0.2295 0.7452; neighbours 7 O at 2.02–2.29 Å
N ×2 at 0.8862 0.1603 0.3976; neighbours 3 O at 1.20–1.33 Å
N ×2 at 0.2306 0.4774 0.8670; neighbours 3 O at 1.19–1.30 Å
N ×2 at 0.7363 0.0037 0.8575; neighbours 3 O at 1.19–1.31 Å
O ×2 at 0.7974 0.0394 0.4311; neighbours 1 N at 1.25 Å
O ×2 at 0.9674 0.2592 0.5079; neighbours 1 N at 1.33 Å, 1 Bi at 2.21 Å
O ×2 at 0.9056 0.1960 0.2759; neighbours 1 N at 1.20 Å
O ×2 at 0.1833 0.4489 0.7265; neighbours 1 N at 1.30 Å, 1 Bi at 2.27 Å
O ×2 at 0.1509 0.3748 0.9444; neighbours 1 N at 1.29 Å, 1 Bi at 2.29 Å
O ×2 at 0.3381 0.5888 0.9185; neighbours 1 N at 1.19 Å
O ×2 at 0.7482 0.0142 0.7170; neighbours 1 N at 1.31 Å, 1 Bi at 2.26 Å
O ×2 at 0.8368 0.1159 0.9394; neighbours 1 N at 1.29 Å, 1 Bi at 2.29 Å
O ×2 at 0.6405 0.8987 0.9036; neighbours 1 N at 1.19 Å
O ×2 at 0.4449 0.2834 0.4101; neighbours 1 O at 1.26 Å
O ×2 at 0.7157 0.5068 0.5870; neighbours 1 O at 1.28 Å
O ×2 at 0.6837 0.3445 0.7648; neighbours 1 Bi at 2.03 Å
O ×2 at 0.2687 0.1169 0.7624; neighbours 1 Bi at 2.02 Å
O ×2 at 0.3660 0.3846 0.3380; neighbours 2 O at 1.26–1.28 Å
Volume 234.5 Å³ per formula unit, formation energy 25 kcal/mol

---

NaCaGdSeO6
Space group F-43m (No. 216), 40 atoms in the conventional cell
Cell: a = 7.929 Å
Na ×4 at 0.7500 0.7500 0.7500; neighbours 12 O at 2.81 Å
Ca ×4 at 0.2500 0.7500 0.7500; neighbours 12 O at 2.81 Å
Gd ×4 at 0.5000 0.0000 0.5000; neighbours 6 O at 2.19 Å
Se ×4 at 0.5000 0.5000 0.5000; neighbours 6 O at 1.77 Å
O ×24 at 0.7235 0.0000 0.0000; neighbours 1 Se at 1.77 Å, 1 Gd at 2.19 Å, 2 Na at 2.81 Å, 2 Ca at 2.81 Å
Volume 124.6 Å³ per formula unit, formation energy -513 kcal/mol


## Ternary oxides from B2O3 and oxides of group 12 (±19 kJ/mol)

element,reaction,energy per formula unit of product (kJ/mol)
Zn,ZnO + 2 B2O3 = ZnB4O7,-62
Cd,CdO + 2 B2O3 = CdB4O7,-92
Hg,HgO + 2 B2O3 = HgB4O7,-36


## Ternary oxides from La2O3 and oxides of group 4 (±0.18 eV)

| element | reaction | reaction energy per formula unit formed (eV) |
| --- | --- | --- |
| Ti | 2 TiO2 + La2O3 ⟶ La2Ti2O7 | -1.83 |
| Zr | 2 ZrO2 + La2O3 ⟶ La2Zr2O7 | -1.01 |
| Hf | 2 HfO2 + La2O3 ⟶ La2Hf2O7 | -1.13 |